## Crystal structures (calculated, ±0.05 eV/atom)

### NdAuSn
Space group P-3m1 (No. 164), 6 atoms in the conventional cell
Cell: a = 4.737 Å, c = 7.664 Å
Nd ×2 at 0.0000 0.0000 0.2838
Sn ×2 at 0.6667 0.3333 0.9406
Au ×2 at 0.3333 0.6667 0.4897
Volume 74.4 Å³ per formula unit, formation energy -0.647 eV/atom

### Hf2N2O
Space group I4_1/amd (No. 141), 80 atoms in the conventional cell, origin choice 2
Cell: a = 6.398 Å, c = 27.232 Å
Hf ×8 at 0.0000 0.0000 0.0000
Hf ×16 at 0.2507 0.2500 0.0826
Hf ×8 at 0.5000 0.2500 0.2933
N ×16 at 0.2364 0.2500 0.0011
N ×16 at 0.2662 0.2500 0.1628
O ×16 at 0.2925 0.7500 0.1745
Volume 69.7 Å³ per formula unit, formation energy -2.279 eV/atom


## Crystal structures (±0.03 eV/atom)

Na18Ca8Nb16Si21S15O144
Space group P1 (No. 1), 222 atoms in the conventional cell
Cell: a = 8.933 Å, b = 15.266 Å, c = 22.606 Å, α = 88.50 °, β = 89.85 °, γ = 89.99 °
Na: neighbours 4 to 8 O at 2.20–2.97 Å
Ca: neighbours 6 O at 2.14–2.45 Å
Nb: neighbours 6 O at 1.82–2.36 Å
Si: neighbours 4 O at 1.55–1.74 Å
S: neighbours 4 O at 1.43–1.55 Å
O: neighbours 0 to 1 Si at 1.55–1.74 Å, 0 to 1 Ca at 2.14–2.45 Å, 0 to 3 Na at 2.20–2.97 Å, 0 to 1 S at 1.43–1.55 Å, 0 to 1 Nb at 1.82–2.36 Å
Volume 3081.8 Å³ per formula unit, formation energy -2.526 eV/atom

FeBi6P2O14F2
Space group C2/c (No. 15), 100 atoms in the conventional cell
Cell: a = 16.612 Å, b = 5.509 Å, c = 16.793 Å, β = 108.41 °
Fe ×4 at 0.5000 0.5000 0.0000; neighbours 6 O at 1.94–2.25 Å
Bi ×8 at 0.6037 0.5649 0.3235; neighbours 5 O at 2.15–2.90 Å
Bi ×8 at 0.2019 0.0504 0.1686; neighbours 6 O at 2.13–2.69 Å
Bi ×8 at 0.4367 0.0963 0.3312; neighbours 6 O at 2.18–2.61 Å
P ×8 at 0.3707 0.0160 0.0011; neighbours 3 O at 1.50–1.52 Å, 1 F at 1.58 Å
O ×8 at 0.0668 0.9648 0.1176; neighbours 1 Fe at 1.94 Å, 2 Bi at 2.19–2.21 Å
O ×4 at 0.5000 0.7858 0.2500; neighbours 4 Bi at 2.15–2.61 Å
O ×4 at 0.5000 0.3022 0.2500; neighbours 4 Bi at 2.27–2.29 Å
O ×8 at 0.5921 0.2588 0.4647; neighbours 1 P at 1.51 Å, 1 Fe at 2.24 Å
O ×8 at 0.4286 0.8053 0.0363; neighbours 1 P at 1.50 Å, 1 Fe at 2.25 Å, 1 Bi at 2.90 Å
O ×8 at 0.1705 0.4886 0.0939; neighbours 1 P at 1.52 Å, 2 Bi at 2.55–2.69 Å
O ×8 at 0.3306 0.7866 0.2460; neighbours 4 Bi at 2.13–2.57 Å
O ×8 at 0.1668 0.7938 0.2579; neighbours 4 Bi at 2.18–2.53 Å
F ×8 at 0.7063 0.9814 0.4635; neighbours 1 P at 1.58 Å
Volume 364.6 Å³ per formula unit, formation energy -1.745 eV/atom